# Relaxed crystal structure (computed, ±0.05 eV per atom)

### Tb2Rh3Ga9
Space group Cmcm (No. 63), 56 atoms in the conventional cell
Cell: a = 12.890 Å, b = 7.493 Å, c = 9.448 Å
Tb ×8; neighbours 11 Ga at 2.99–3.09 Å, 6 Rh at 3.41–3.44 Å, 3 Tb at 4.23–4.35 Å
Ga ×4; neighbours 2 Rh at 2.54 Å, 6 Ga at 2.72–2.73 Å, 2 Tb at 3.05 Å
Ga ×16; neighbours 3 Rh at 2.54–2.60 Å, 5 Ga at 2.72–2.91 Å, 3 Tb at 2.99–3.09 Å
Ga ×8; neighbours 3 Rh at 2.57–2.61 Å, 5 Ga at 2.77–2.82 Å, 2 Tb at 3.03 Å
Ga ×8; neighbours 2 Rh at 2.55 Å, 6 Ga at 2.71–2.78 Å, 2 Tb at 3.03–3.09 Å
Rh ×8; neighbours 8 Ga at 2.54–2.61 Å, 4 Tb at 3.41–3.44 Å
Rh ×4; neighbours 8 Ga at 2.54–2.60 Å, 4 Tb at 3.41 Å
Volume 228.1 Å³ per formula unit, formation energy -11.37 eV per formula unit